Relaxed crystal structures (computed, from a machine-learned potential, ±5 kJ/mol per atom)

Pd3N
Space group Pm-3m (No. 221), 4 atoms in the conventional cell
Cell: a = 4.017 Å
Pd ×3 at 0.0000 0.0000 0.5000; neighbours 2 N at 2.01 Å
N ×1 at 0.0000 0.0000 0.0000; neighbours 6 Pd at 2.01 Å
Volume 64.8 Å³ per formula unit, formation energy 230 kJ/mol
Same arrangement of atoms: CoF3, NbF3, ReO3

Na7Zn3TaP6O24
Space group P1 (No. 1), 123 atoms in the conventional cell
Cell: a = 8.871 Å, b = 8.878 Å, c = 21.417 Å, α = 89.60 °, β = 89.89 °, γ = 60.09 °
Na: neighbours 6 to 8 O at 2.24–3.03 Å
Ta: neighbours 6 O at 1.89–2.05 Å
Zn: neighbours 6 O at 1.95–2.31 Å
P: neighbours 4 O at 1.49–1.62 Å
O: neighbours 1 P at 1.49–1.62 Å, 0 to 1 Zn at 1.95–2.31 Å, 0 to 3 Na at 2.24–3.03 Å, 0 to 1 Ta at 1.89–2.05 Å
Volume 487.3 Å³ per formula unit, formation energy −9913 kJ/mol